## Relaxed crystal structures (computed, ±0.05 eV per atom)

KCaTbWO6
Space group F-43m (No. 216), 40 atoms in the conventional cell
Cell: a = 8.249 Å
K ×4 at 0.5000 0.5000 0.5000; neighbours 12 O at 2.92 Å
Ca ×4 at 0.5000 0.0000 0.5000; neighbours 12 O at 2.92 Å
Tb ×4 at 0.7500 0.7500 0.2500; neighbours 6 O at 2.21 Å
W ×4 at 0.7500 0.7500 0.7500; neighbours 6 O at 1.91 Å
O ×24 at 0.5185 0.7500 0.7500; neighbours 1 W at 1.91 Å, 1 Tb at 2.21 Å, 2 K at 2.92 Å, 2 Ca at 2.92 Å
Volume 140.3 Å³ per formula unit, formation energy -28.42 eV per formula unit

Cr3P4O16
Space group P2_1 (No. 4), 46 atoms in the conventional cell
Cell: a = 7.326 Å, b = 7.506 Å, c = 9.907 Å, β = 94.62 °
Cr ×2 at 0.7401 0.4838 0.6274; neighbours 6 O at 1.88–2.12 Å
Cr ×2 at 0.8457 0.8619 0.6802; neighbours 5 O at 1.74–1.97 Å
Cr ×2 at 0.7332 0.5170 0.1245; neighbours 6 O at 1.83–2.24 Å
P ×2 at 0.4377 0.8068 0.1358; neighbours 4 O at 1.51–1.56 Å
P ×2 at 0.5597 0.2958 0.3502; neighbours 4 O at 1.50–1.61 Å
P ×2 at 0.0419 0.1719 0.0981; neighbours 4 O at 1.45–1.65 Å
P ×2 at 0.0666 0.2070 0.6126; neighbours 4 O at 1.50–1.62 Å
O ×2 at 0.6439 0.3196 0.2149; neighbours 1 P at 1.53 Å, 1 Cr at 1.88 Å
O ×2 at 0.4058 0.4422 0.8318; neighbours 1 P at 1.55 Å
O ×2 at 0.5098 0.6230 0.0908; neighbours 1 P at 1.56 Å, 1 Cr at 1.83 Å
O ×2 at 0.0007 0.8708 0.8403; neighbours 1 P at 1.65 Å, 2 Cr at 1.88–2.24 Å
O ×2 at 0.7092 0.3714 0.9680; neighbours 1 P at 1.51 Å, 1 Cr at 1.89 Å
O ×2 at 0.0138 0.8850 0.3594; neighbours 1 P at 1.50 Å, 1 Cr at 1.94 Å
O ×2 at 0.7761 0.6492 0.2904; neighbours 1 P at 1.50 Å, 1 Cr at 1.92 Å
O ×2 at 0.3647 0.7957 0.2755; neighbours 1 P at 1.53 Å, 1 Cr at 1.90 Å
O ×2 at 0.1404 0.1873 0.9656; neighbours 1 P at 1.55 Å, 1 Cr at 1.85 Å
O ×2 at 0.1980 0.1431 0.2174; neighbours 1 P at 1.59 Å, 2 Cr at 1.97 Å
O ×2 at 0.1131 0.5521 0.9124; neighbours 1 P at 1.45 Å
O ×2 at 0.5068 0.6124 0.6173; neighbours 1 P at 1.50 Å, 1 Cr at 1.96 Å
O ×2 at 0.0803 0.5623 0.4019; neighbours 1 P at 1.53 Å, 1 Cr at 1.81 Å
O ×2 at 0.1435 0.2072 0.4642; neighbours 1 P at 1.62 Å, 2 Cr at 1.85–2.12 Å
O ×2 at 0.3085 0.8681 0.5399; neighbours 1 P at 1.50 Å, 1 Cr at 1.88 Å
O ×2 at 0.3831 0.4248 0.3338; neighbours 1 P at 1.61 Å, 1 Cr at 1.74 Å
Volume 271.5 Å³ per formula unit, formation energy -48.38 eV per formula unit

Na5TiNb3Si6O24
Space group P1 (No. 1), 117 atoms in the conventional cell
Cell: a = 8.850 Å, b = 8.866 Å, c = 21.856 Å, α = 89.34 °, β = 89.73 °, γ = 60.15 °
Na: neighbours 6 to 8 O at 2.30–3.03 Å
Ti: neighbours 6 O at 1.81–2.09 Å
Nb: neighbours 6 O at 1.87–2.07 Å
Si: neighbours 4 O at 1.59–1.65 Å
O: neighbours 1 Si at 1.59–1.65 Å, 0 to 1 Ti at 1.81–2.09 Å, 0 to 3 Na at 2.30–3.03 Å, 0 to 1 Nb at 1.87–2.07 Å
Volume 495.8 Å³ per formula unit, formation energy -113.56 eV per formula unit

ZrPd2
Space group I4/mmm (No. 139), 6 atoms in the conventional cell
Cell: a = 3.414 Å, c = 8.612 Å
Zr ×2 at 0.0000 0.0000 0.0000; neighbours 10 Pd at 2.79–2.90 Å, 4 Zr at 3.41 Å
Pd ×4 at 0.5000 0.5000 0.1633; neighbours 5 Zr at 2.79–2.90 Å, 9 Pd at 2.81–3.41 Å
Volume 50.2 Å³ per formula unit, formation energy -2.45 eV per formula unit

Sr3CoRuO6
Space group C2/c (No. 15), 44 atoms in the conventional cell
Cell: a = 9.080 Å, b = 9.595 Å, c = 6.733 Å, β = 92.94 °
Sr ×8 at 0.8167 0.4324 0.1117; neighbours 8 O at 2.47–2.73 Å
Sr ×4 at 0.0000 0.8849 0.7500; neighbours 8 O at 2.45–2.70 Å
Co ×4 at 0.5000 0.7402 0.7500; neighbours 6 O at 2.10–2.33 Å
Ru ×4 at 0.7500 0.7500 0.0000; neighbours 6 O at 1.95–2.03 Å
O ×8 at 0.5673 0.8484 0.0506; neighbours 1 Ru at 1.95 Å, 1 Co at 2.33 Å, 4 Sr at 2.47–2.70 Å
O ×8 at 0.7169 0.8146 0.7140; neighbours 1 Ru at 2.03 Å, 1 Co at 2.12 Å, 4 Sr at 2.47–2.72 Å
O ×8 at 0.6233 0.5869 0.9081; neighbours 1 Ru at 2.02 Å, 1 Co at 2.10 Å, 4 Sr at 2.45–2.73 Å
Volume 146.5 Å³ per formula unit, formation energy -25.27 eV per formula unit

Li5Fe5Nb2O12
Space group P1 (No. 1), 24 atoms in the conventional cell
Cell: a = 5.054 Å, b = 5.155 Å, c = 10.053 Å, α = 84.02 °, β = 78.24 °, γ = 60.90 °
Li ×1 at 0.6863 0.1429 0.2545; neighbours 6 O at 2.05–2.32 Å
Li ×1 at 0.8114 0.8540 0.7345; neighbours 6 O at 1.96–2.36 Å
Li ×1 at 0.1676 0.1428 0.7480; neighbours 6 O at 2.02–2.26 Å
Li ×1 at 0.3119 0.8624 0.2547; neighbours 6 O at 1.96–2.28 Å
Li ×1 at 0.9254 0.1571 0.5000; neighbours 6 O at 2.04–2.14 Å
Nb ×1 at 0.2638 0.5051 0.5019; neighbours 6 O at 1.97–2.06 Å, 1 Fe at 2.78 Å
Nb ×1 at 0.7498 0.5352 0.0028; neighbours 6 O at 2.01–2.15 Å, 2 Fe at 2.62–2.65 Å
Fe ×1 at 0.0538 0.8277 0.9975; neighbours 6 O at 2.05–2.22 Å, 1 Nb at 2.62 Å
Fe ×1 at 0.5087 0.4893 0.7442; neighbours 6 O at 2.07–2.17 Å
Fe ×1 at 0.0155 0.4876 0.2553; neighbours 6 O at 2.09–2.18 Å
Fe ×1 at 0.4477 0.1243 0.9992; neighbours 6 O at 2.04–2.27 Å, 1 Nb at 2.65 Å
Fe ×1 at 0.5747 0.8287 0.4962; neighbours 6 O at 2.03–2.17 Å, 1 Nb at 2.78 Å
O ×1 at 0.1943 0.8215 0.6238; neighbours 3 Li at 1.96–2.11 Å, 1 Nb at 1.99 Å, 2 Fe at 2.10–2.15 Å
O ×1 at 0.9905 0.8096 0.3828; neighbours 3 Li at 1.97–2.18 Å, 1 Nb at 1.99 Å, 2 Fe at 2.14 Å
O ×1 at 0.3757 0.5054 0.1159; neighbours 1 Nb at 2.06 Å, 3 Fe at 2.09–2.23 Å, 2 Li at 2.28–2.32 Å
O ×1 at 0.1297 0.4953 0.8745; neighbours 1 Nb at 2.01 Å, 3 Fe at 2.05–2.27 Å, 2 Li at 2.24–2.34 Å
O ×1 at 0.5199 0.1798 0.6180; neighbours 1 Nb at 1.99 Å, 3 Li at 2.06–2.10 Å, 2 Fe at 2.11–2.17 Å
O ×1 at 0.3005 0.1755 0.3875; neighbours 2 Fe at 2.03–2.12 Å, 3 Li at 2.04–2.17 Å, 1 Nb at 2.06 Å
O ×1 at 0.6928 0.8283 0.1426; neighbours 2 Li at 1.96–2.05 Å, 1 Nb at 2.05 Å, 3 Fe at 2.09–2.14 Å
O ×1 at 0.4764 0.8179 0.8737; neighbours 1 Nb at 2.02 Å, 2 Li at 2.04–2.16 Å, 3 Fe at 2.06–2.22 Å
O ×1 at 0.8735 0.5093 0.6154; neighbours 1 Nb at 2.06 Å, 2 Fe at 2.07–2.08 Å, 3 Li at 2.11–2.26 Å
O ×1 at 0.6296 0.4845 0.3780; neighbours 1 Nb at 1.97 Å, 2 Fe at 2.09–2.11 Å, 3 Li at 2.11–2.28 Å
O ×1 at 0.0294 0.1830 0.1151; neighbours 1 Nb at 2.07 Å, 2 Li at 2.08–2.19 Å, 3 Fe at 2.09–2.22 Å
O ×1 at 0.7932 0.1889 0.8839; neighbours 2 Li at 2.02–2.36 Å, 3 Fe at 2.04–2.15 Å, 1 Nb at 2.15 Å
Volume 224.0 Å³ per formula unit, formation energy -50.15 eV per formula unit